# Crystal structures (calculated, ±3 kJ/mol per atom)

### Zn2TiO4
Space group Imma (No. 74), 28 atoms in the conventional cell
Cell: a = 5.886 Å, b = 5.953 Å, c = 8.586 Å
Ti ×4 at 0.5000 0.0000 0.5000; neighbours 6 O at 1.93–1.99 Å
Zn ×4 at 0.0000 0.2500 0.6386; neighbours 4 O at 1.96–2.00 Å
Zn ×4 at 0.2500 0.7500 0.7500; neighbours 6 O at 2.05–2.17 Å
O ×8 at 0.0000 0.5126 0.7754; neighbours 1 Ti at 1.93 Å, 3 Zn at 1.96–2.05 Å
O ×8 at 0.2764 0.2500 0.5022; neighbours 2 Ti at 1.99 Å, 2 Zn at 2.00–2.17 Å
Volume 75.2 Å³ per formula unit, formation energy -1642 kJ/mol

### V3O5F
Space group P2/m (No. 10), 18 atoms in the conventional cell
Cell: a = 4.528 Å, b = 2.965 Å, c = 13.575 Å, β = 92.58 °
V ×1 at 0.5000 0.0000 0.5000; neighbours 6 O at 1.93–2.00 Å
V ×2 at 0.4793 0.0000 0.8424; neighbours 4 O at 1.81–1.89 Å, 2 F at 2.05 Å
V ×2 at 0.0304 0.5000 0.6571; neighbours 5 O at 1.74–1.96 Å, 1 F at 2.20 Å
V ×1 at 0.0000 0.5000 0.0000; neighbours 6 O at 1.96–1.98 Å
O ×2 at 0.6993 0.5000 0.0996; neighbours 3 V at 1.88–1.96 Å
O ×2 at 0.7101 0.5000 0.4331; neighbours 3 V at 1.74–2.00 Å
O ×2 at 0.7975 0.0000 0.6061; neighbours 3 V at 1.93 Å
O ×2 at 0.8027 0.0000 0.2647; neighbours 3 V at 1.89–1.96 Å
O ×2 at 0.7932 0.0000 0.9292; neighbours 3 V at 1.81–1.98 Å
F ×2 at 0.6900 0.5000 0.7679; neighbours 3 V at 2.05–2.20 Å
Volume 91.0 Å³ per formula unit, formation energy -2267 kJ/mol

### Na2MgCu2O4
Space group C2/m (No. 12), 18 atoms in the conventional cell
Cell: a = 10.007 Å, b = 2.907 Å, c = 7.677 Å, β = 116.66 °
Na ×4 at 0.6174 0.0000 0.3970; neighbours 4 O at 2.21–2.30 Å
Mg ×2 at 0.5000 0.5000 0.0000; neighbours 6 O at 2.09–2.28 Å
Cu ×4 at 0.1928 0.0000 0.8132; neighbours 5 O at 1.95–2.37 Å
O ×4 at 0.0875 0.5000 0.8845; neighbours 3 Cu at 2.01–2.37 Å, 2 Mg at 2.09 Å, 1 Na at 2.21 Å
O ×4 at 0.2778 0.5000 0.7257; neighbours 2 Cu at 1.95 Å, 3 Na at 2.23–2.30 Å, 1 Mg at 2.28 Å
Volume 99.8 Å³ per formula unit, formation energy -1324 kJ/mol